# Crystal structures (computed, machine-learned potential, ±0.05 eV/atom)

### Li4Mn3Ti3Te2O16
Space group P1 (No. 1), 28 atoms in the conventional cell
Cell: a = 5.915 Å, b = 5.927 Å, c = 10.225 Å, α = 89.73 °, β = 89.75 °, γ = 61.39 °
Li ×1 at 0.3444 0.3158 0.8998; neighbours 4 O at 1.96–2.21 Å
Li ×1 at 0.0204 0.9958 0.9895; neighbours 4 O at 1.87–1.96 Å
Li ×1 at 0.9974 0.9905 0.4918; neighbours 4 O at 1.83–2.02 Å
Li ×1 at 0.6622 0.6722 0.3998; neighbours 4 O at 1.94–2.22 Å
Ti ×1 at 0.3501 0.8053 0.7212; neighbours 6 O at 1.84–2.18 Å, 1 Mn at 2.90 Å
Ti ×1 at 0.1937 0.6700 0.2225; neighbours 6 O at 1.80–2.20 Å
Ti ×1 at 0.1523 0.1930 0.2184; neighbours 6 O at 1.87–2.07 Å
Mn ×1 at 0.6631 0.1587 0.2128; neighbours 6 O at 2.04–2.25 Å
Mn ×1 at 0.8267 0.8416 0.7170; neighbours 6 O at 1.89–2.24 Å
Mn ×1 at 0.8374 0.3354 0.7113; neighbours 6 O at 1.92–2.25 Å, 1 Ti at 2.90 Å
Te ×1 at 0.3369 0.3090 0.4956; neighbours 4 O at 1.90–2.43 Å
Te ×1 at 0.7195 0.6414 0.9934; neighbours 3 O at 1.91–1.96 Å
O ×1 at 0.0030 0.4994 0.3135; neighbours 2 Ti at 1.87–2.06 Å, 1 Li at 1.98 Å
O ×1 at 0.3163 0.3411 0.1151; neighbours 2 Ti at 1.90–2.05 Å, 1 Mn at 2.06 Å, 1 Li at 2.21 Å
O ×1 at 0.0017 0.9966 0.3128; neighbours 1 Li at 1.83 Å, 2 Ti at 1.95–2.01 Å, 1 Mn at 2.04 Å
O ×1 at 0.9923 0.0162 0.8068; neighbours 1 Li at 1.87 Å, 2 Mn at 1.92–1.96 Å, 1 Ti at 2.07 Å
O ×1 at 0.2976 0.8663 0.1193; neighbours 2 Ti at 1.87–1.98 Å, 1 Li at 1.96 Å
O ×1 at 0.6636 0.1561 0.5793; neighbours 1 Te at 1.90 Å, 1 Li at 1.95 Å, 2 Mn at 2.16–2.25 Å
O ×1 at 0.6747 0.6567 0.6171; neighbours 2 Mn at 1.93–2.00 Å, 1 Ti at 1.99 Å, 1 Li at 2.22 Å
O ×1 at 0.9770 0.5125 0.8587; neighbours 1 Te at 1.92 Å, 1 Li at 1.96 Å, 2 Mn at 2.22–2.24 Å
O ×1 at 0.1351 0.7122 0.6187; neighbours 1 Mn at 1.89 Å, 1 Ti at 1.93 Å, 1 Li at 1.94 Å
O ×1 at 0.1654 0.1514 0.6012; neighbours 1 Te at 1.99 Å, 1 Li at 2.02 Å, 1 Mn at 2.05 Å, 1 Ti at 2.18 Å
O ×1 at 0.4704 0.5124 0.3277; neighbours 1 Ti at 1.80 Å, 1 Li at 1.94 Å, 1 Mn at 2.19 Å, 1 Te at 2.43 Å
O ×1 at 0.4446 0.0480 0.3563; neighbours 1 Te at 1.97 Å, 1 Li at 2.02 Å, 1 Ti at 2.07 Å, 1 Mn at 2.25 Å
O ×1 at 0.5121 0.9698 0.8187; neighbours 1 Mn at 1.94 Å, 1 Ti at 1.94 Å, 1 Li at 1.98 Å
O ×1 at 0.5116 0.4998 0.8118; neighbours 1 Ti at 1.84 Å, 1 Mn at 1.98 Å, 1 Li at 2.00 Å
O ×1 at 0.8660 0.8173 0.0870; neighbours 1 Te at 1.91 Å, 1 Li at 1.96 Å, 1 Ti at 2.20 Å, 1 Mn at 2.21 Å
O ×1 at 0.8646 0.3156 0.0908; neighbours 1 Li at 1.96 Å, 1 Te at 1.96 Å, 1 Ti at 1.99 Å, 1 Mn at 2.21 Å
Volume 314.7 Å³ per formula unit, formation energy -2.310 eV/atom

### Ba2HfS4
Space group I4/mmm (No. 139), 14 atoms in the conventional cell
Cell: a = 4.910 Å, c = 15.666 Å
Ba ×4 at 0.5000 0.5000 0.8582; neighbours 9 S at 3.06–3.49 Å
Hf ×2 at 0.5000 0.5000 0.5000; neighbours 6 S at 2.46–2.55 Å
S ×4 at 0.5000 0.0000 0.5000; neighbours 2 Hf at 2.46 Å, 4 Ba at 3.31 Å
S ×4 at 0.0000 0.0000 0.8371; neighbours 1 Hf at 2.55 Å, 5 Ba at 3.06–3.49 Å
Volume 188.9 Å³ per formula unit, formation energy -2.238 eV/atom

### La3FeO6
Space group Cmc2_1 (No. 36), 40 atoms in the conventional cell
Cell: a = 9.364 Å, b = 11.772 Å, c = 5.691 Å
La ×8 at 0.8066 0.1068 0.4644; neighbours 7 O at 2.34–2.72 Å
La ×4 at 0.0000 0.6053 0.9263; neighbours 7 O at 2.41–2.59 Å
Fe ×4 at 0.0000 0.8084 0.5002; neighbours 4 O at 1.88 Å
O ×8 at 0.6593 0.0118 0.1974; neighbours 4 La at 2.34–2.41 Å
O ×8 at 0.8478 0.2600 0.1670; neighbours 1 Fe at 1.89 Å, 3 La at 2.42–2.59 Å
O ×4 at 0.0000 0.0441 0.1329; neighbours 1 Fe at 1.89 Å, 4 La at 2.71 Å
O ×4 at 0.0000 0.7852 0.1727; neighbours 1 Fe at 1.88 Å, 3 La at 2.51–2.54 Å
Volume 156.8 Å³ per formula unit, formation energy -3.265 eV/atom

### Na9Ca5Ta7P18O72
Space group P1 (No. 1), 111 atoms in the conventional cell
Cell: a = 8.698 Å, b = 8.721 Å, c = 22.980 Å, α = 90.00 °, β = 90.30 °, γ = 119.41 °
Na: neighbours 5 to 8 O at 2.19–2.97 Å
Ca: neighbours 6 O at 2.16–2.47 Å
Ta: neighbours 6 O at 1.89–2.09 Å
P: neighbours 4 O at 1.46–1.63 Å
O: neighbours 1 P at 1.46–1.63 Å, 0 to 1 Ca at 2.16–2.47 Å, 0 to 2 Na at 2.19–2.97 Å, 0 to 1 Ta at 1.89–2.09 Å
Volume 1518.5 Å³ per formula unit, formation energy -2.770 eV/atom

### Ce3Ru4Al12
Space group P6_3/mmc (No. 194), 38 atoms in the conventional cell
Cell: a = 8.849 Å, c = 9.552 Å
Ce ×6 at 0.6162 0.8081 0.2500; neighbours 11 Al at 2.94–3.21 Å, 6 Ru at 3.37–3.79 Å, 4 Ce at 3.75–5.09 Å
Al ×4 at 0.6667 0.3333 0.9869; neighbours 3 Ru at 2.56 Å, 6 Al at 2.75–2.98 Å, 3 Ce at 3.13 Å
Al ×12 at 0.3259 0.1630 0.0755; neighbours 3 Ru at 2.60–2.68 Å, 6 Al at 2.75–3.00 Å, 3 Ce at 3.14–3.21 Å
Al ×2 at 0.0000 0.0000 0.7500; neighbours 2 Ru at 2.39 Å, 3 Ce at 2.94 Å, 6 Al at 3.00 Å
Al ×6 at 0.1249 0.5625 0.7500; neighbours 2 Ru at 2.57 Å, 8 Al at 2.77–2.98 Å, 2 Ce at 3.07 Å
Ru ×2 at 0.0000 0.0000 0.0000; neighbours 8 Al at 2.39–2.60 Å, 6 Ce at 3.79 Å
Ru ×6 at 0.0000 0.5000 0.0000; neighbours 8 Al at 2.56–2.68 Å, 4 Ce at 3.37 Å
Volume 323.9 Å³ per formula unit, formation energy -0.685 eV/atom

### Mg2Ce
Space group P6_3/mmc (No. 194), 12 atoms in the conventional cell
Cell: a = 6.168 Å, c = 9.899 Å
Ce ×4 at 0.3333 0.6667 0.4319; neighbours 12 Mg at 3.57–3.62 Å, 4 Ce at 3.60–3.81 Å
Mg ×2 at 0.0000 0.0000 0.5000; neighbours 6 Mg at 3.07 Å, 6 Ce at 3.62 Å
Mg ×6 at 0.8303 0.1697 0.2500; neighbours 6 Mg at 3.03–3.14 Å, 6 Ce at 3.57–3.60 Å
Volume 81.5 Å³ per formula unit, formation energy -0.104 eV/atom

### CO2
Space group P4_2/mnm (No. 136), 6 atoms in the conventional cell
Cell: a = 4.301 Å, c = 4.551 Å
C ×2 at 0.5000 0.5000 0.5000; neighbours 2 O at 1.16 Å
O ×4 at 0.1906 0.8094 0.0000; neighbours 1 C at 1.16 Å
Volume 42.1 Å³ per formula unit, formation energy -1.466 eV/atom

### Be2RuAu
Space group Fm-3m (No. 225), 16 atoms in the conventional cell
Cell: a = 5.630 Å
Be ×8 at 0.2500 0.2500 0.7500; neighbours 4 Au at 2.44 Å, 4 Ru at 2.44 Å
Ru ×4 at 0.5000 0.5000 0.0000; neighbours 8 Be at 2.44 Å, 6 Au at 2.82 Å
Au ×4 at 0.0000 0.5000 0.0000; neighbours 8 Be at 2.44 Å, 6 Ru at 2.82 Å
Volume 44.6 Å³ per formula unit, formation energy -0.256 eV/atom